# Relaxed crystal structures (computed, from a machine-learned potential, ±1.2 kcal/mol per atom)

Na3IrH6
Space group Pnma (No. 62), 40 atoms in the conventional cell
Cell: a = 9.251 Å, b = 5.194 Å, c = 9.490 Å
Na ×4 at 0.0445 0.2500 0.6274; neighbours 8 H at 2.37–2.75 Å
Na ×4 at 0.3965 0.2500 0.5332; neighbours 10 H at 2.20–2.61 Å
Na ×4 at 0.2214 0.2500 0.2485; neighbours 7 H at 2.11–2.62 Å
H ×8 at 0.3310 0.4785 0.9660; neighbours 1 Ir at 1.68 Å, 4 Na at 2.38–2.61 Å
H ×8 at 0.1086 0.4710 0.8368; neighbours 1 Ir at 1.67 Å, 4 Na at 2.30–2.59 Å
H ×4 at 0.1240 0.2500 0.0470; neighbours 1 Ir at 1.65 Å, 4 Na at 2.11–2.61 Å
H ×4 at 0.3138 0.2500 0.7504; neighbours 1 Ir at 1.66 Å, 5 Na at 2.20–2.75 Å
Ir ×4 at 0.2214 0.2500 0.9007; neighbours 6 H at 1.65–1.68 Å
Volume 114.0 Å³ per formula unit, formation energy -92 kcal/mol

KH3
Space group Imm2 (No. 44), 8 atoms in the conventional cell
Cell: a = 4.848 Å, b = 4.867 Å, c = 5.467 Å
K ×2 at 0.0000 0.0000 0.9372; neighbours 12 H at 2.62–2.99 Å
H ×2 at 0.5000 0.0000 0.6869; neighbours 4 K at 2.78 Å
H ×2 at 0.0000 0.5000 0.7569; neighbours 4 K at 2.63–2.99 Å
H ×2 at 0.5000 0.0000 0.1197; neighbours 4 K at 2.62–2.99 Å
Volume 64.5 Å³ per formula unit, formation energy -7 kcal/mol